## Crystal structures (computed, machine-learned potential, ±0.05 eV per atom)

Pb2InVO6
Space group Fm-3m (No. 225), 40 atoms in the conventional cell
Cell: a = 7.953 Å
V ×4 at 0.0000 0.0000 0.5000; neighbours 6 O at 1.87 Å
In ×4 at 0.0000 0.0000 0.0000; neighbours 6 O at 2.11 Å
Pb ×8 at 0.7500 0.7500 0.2500; neighbours 12 O at 2.81 Å
O ×24 at 0.7652 0.0000 0.5000; neighbours 1 V at 1.87 Å, 1 In at 2.11 Å, 4 Pb at 2.81 Å
Volume 125.8 Å³ per formula unit, formation energy -16.82 eV per formula unit
Same arrangement of atoms: Sr2MgIrO6, Rb2HgGaCl6, K2NaTbCl6, Rb2NaGdCl6

---

K5In3F14
Space group P4/mnc (No. 128), 44 atoms in the conventional cell
Cell: a = 7.830 Å, c = 11.875 Å
K ×8 at 0.2144 0.7144 0.2500; neighbours 8 F at 2.56–3.13 Å
K ×2 at 0.5000 0.5000 0.5000; neighbours 8 F at 2.89 Å
In ×4 at 0.0000 0.5000 0.5000; neighbours 6 F at 2.04–2.11 Å
In ×2 at 0.0000 0.0000 0.5000; neighbours 6 F at 2.04–2.07 Å
F ×8 at 0.2475 0.0923 0.5000; neighbours 2 In at 2.07–2.11 Å, 2 K at 3.13 Å
F ×16 at 0.1815 0.4523 0.3806; neighbours 1 In at 2.04 Å, 3 K at 2.56–2.89 Å
F ×4 at 0.0000 0.0000 0.3279; neighbours 1 In at 2.04 Å, 4 K at 2.95 Å
Volume 364.1 Å³ per formula unit, formation energy -64.74 eV per formula unit
Same arrangement of atoms: Na5Al3F14

---

Li13Ba8GaSb12
Space group Cm (No. 8), 68 atoms in the conventional cell
Cell: a = 17.991 Å, b = 4.917 Å, c = 20.913 Å, β = 96.92 °
Ba ×2 at 0.3833 0.5000 0.9605; neighbours 6 Li at 3.41–3.49 Å, 8 Sb at 3.52–3.99 Å, 5 Ba at 4.31–4.92 Å
Ba ×2 at 0.3867 0.0000 0.4532; neighbours 6 Li at 3.42–3.56 Å, 8 Sb at 3.51–4.13 Å, 5 Ba at 4.28–4.92 Å
Ba ×2 at 0.1144 0.5000 0.5409; neighbours 5 Li at 3.46–3.61 Å, 8 Sb at 3.52–3.82 Å, 1 Ga at 3.59 Å, 5 Ba at 4.28–4.92 Å
Ba ×2 at 0.1143 0.0000 0.0444; neighbours 6 Li at 3.43–3.51 Å, 8 Sb at 3.52–4.01 Å, 5 Ba at 4.31–4.92 Å
Ba ×2 at 0.4344 0.0000 0.6690; neighbours 6 Sb at 3.43–3.55 Å, 6 Li at 3.84–4.04 Å, 2 Ga at 3.98 Å, 6 Ba at 4.44–4.92 Å
Ba ×2 at 0.4312 0.5000 0.1720; neighbours 6 Sb at 3.48–3.54 Å, 8 Li at 3.71–4.15 Å, 6 Ba at 4.40–4.92 Å
Ba ×2 at 0.0700 0.0000 0.8312; neighbours 6 Sb at 3.40–3.57 Å, 8 Li at 3.69–4.19 Å, 6 Ba at 4.43–4.92 Å
Ba ×2 at 0.0694 0.5000 0.3273; neighbours 6 Sb at 3.46–3.54 Å, 8 Li at 3.71–4.20 Å, 6 Ba at 4.44–4.92 Å
Li ×2 at 0.1097 0.0000 0.6580; neighbours 4 Sb at 2.83–2.97 Å, 1 Li at 3.04 Å, 5 Ba at 3.48–4.03 Å
Li ×2 at 0.1144 0.5000 0.1586; neighbours 1 Li at 2.83 Å, 4 Sb at 2.83–3.03 Å, 5 Ba at 3.43–4.15 Å
Li ×2 at 0.3836 0.0000 0.8419; neighbours 1 Li at 2.84 Å, 4 Sb at 2.89–2.96 Å, 5 Ba at 3.49–4.19 Å
Li ×2 at 0.3824 0.5000 0.3395; neighbours 4 Sb at 2.81–3.09 Å, 1 Li at 2.93 Å, 5 Ba at 3.42–4.20 Å
Li ×2 at 0.3155 0.5000 0.5454; neighbours 4 Sb at 2.84–2.99 Å, 1 Ga at 2.96 Å, 5 Ba at 3.46–4.00 Å
Li ×2 at 0.3087 0.0000 0.0459; neighbours 4 Sb at 2.87–3.01 Å, 1 Li at 2.89 Å, 5 Ba at 3.41–4.06 Å
Li ×2 at 0.1894 0.5000 0.9556; neighbours 1 Li at 2.87 Å, 4 Sb at 2.90–3.00 Å, 5 Ba at 3.45–4.01 Å
Li ×2 at 0.1887 0.0000 0.4511; neighbours 4 Sb at 2.83–3.17 Å, 1 Li at 2.89 Å, 5 Ba at 3.46–4.00 Å
Li ×2 at 0.2470 0.0000 0.7581; neighbours 4 Li at 2.84–3.04 Å, 2 Ga at 3.06 Å, 4 Sb at 3.07–3.33 Å, 2 Ba at 3.69–4.04 Å
Li ×2 at 0.2492 0.5000 0.2439; neighbours 6 Li at 2.83–3.01 Å, 3 Sb at 3.22–3.33 Å, 2 Ba at 3.77–3.86 Å
Li ×2 at 0.2599 0.0000 0.1725; neighbours 4 Sb at 2.80–2.99 Å, 3 Li at 2.89 Å, 3 Ba at 3.51–3.94 Å
Li ×2 at 0.2411 0.5000 0.8311; neighbours 4 Sb at 2.82–2.90 Å, 3 Li at 2.87–2.90 Å, 3 Ba at 3.49–3.94 Å
Li ×2 at 0.2410 0.0000 0.3259; neighbours 4 Sb at 2.78–3.08 Å, 3 Li at 2.89–3.01 Å, 3 Ba at 3.50–3.95 Å
Ga ×2 at 0.2614 0.5000 0.6733; neighbours 4 Sb at 2.70–2.90 Å, 3 Li at 2.96–3.06 Å, 3 Ba at 3.59–3.98 Å
Sb ×2 at 0.2518 0.0000 0.5994; neighbours 2 Ga at 2.90 Å, 5 Li at 2.97–3.33 Å, 4 Ba at 3.43–4.13 Å
Sb ×2 at 0.2506 0.5000 0.0903; neighbours 7 Li at 2.87–3.22 Å, 4 Ba at 3.48–3.82 Å
Sb ×2 at 0.2492 0.0000 0.9051; neighbours 7 Li at 2.89–3.07 Å, 4 Ba at 3.40–4.01 Å
Sb ×2 at 0.2491 0.5000 0.4149; neighbours 6 Li at 2.83–3.08 Å, 4 Ba at 3.51–3.79 Å
Sb ×2 at 0.4770 0.5000 0.5625; neighbours 1 Sb at 2.84 Å, 2 Li at 2.88–2.92 Å, 6 Ba at 3.46–3.61 Å
Sb ×2 at 0.4757 0.0000 0.0609; neighbours 1 Sb at 2.84 Å, 2 Li at 2.98–3.03 Å, 6 Ba at 3.52–3.55 Å
Sb ×2 at 0.0213 0.5000 0.9353; neighbours 1 Sb at 2.84 Å, 2 Li at 2.96–3.00 Å, 6 Ba at 3.47–3.62 Å
Sb ×2 at 0.0248 0.0000 0.4382; neighbours 1 Sb at 2.84 Å, 2 Li at 2.93–3.09 Å, 6 Ba at 3.52 Å
Sb ×2 at 0.1289 0.5000 0.7246; neighbours 1 Ga at 2.73 Å, 5 Li at 2.82–3.27 Å, 4 Ba at 3.55–3.82 Å
Sb ×2 at 0.1238 0.0000 0.2263; neighbours 6 Li at 2.78–3.33 Å, 4 Ba at 3.46–3.79 Å
Sb ×2 at 0.3761 0.5000 0.7692; neighbours 1 Ga at 2.70 Å, 3 Li at 2.89 Å, 4 Ba at 3.47–3.99 Å
Sb ×2 at 0.3764 0.0000 0.2740; neighbours 4 Li at 2.78–2.81 Å, 4 Ba at 3.48–3.73 Å
Volume 918.2 Å³ per formula unit, formation energy -33.42 eV per formula unit

---

FeBi25O40
Space group P1 (No. 1), 66 atoms in the conventional cell
Cell: a = 8.799 Å, b = 8.898 Å, c = 14.397 Å, α = 89.95 °, β = 89.97 °, γ = 69.99 °
Fe: neighbours 4 O at 1.70–1.73 Å
Bi: neighbours 4 to 6 O at 2.05–2.92 Å
O: neighbours 3 to 4 Bi at 2.05–2.92 Å, 0 to 1 Fe at 1.70–1.73 Å
Volume 1059.1 Å³ per formula unit, formation energy -77.47 eV per formula unit

---

YAu2
Space group I4/mmm (No. 139), 6 atoms in the conventional cell
Cell: a = 3.669 Å, c = 8.948 Å
Y ×2 at 0.0000 0.0000 0.0000; neighbours 10 Au at 2.98 Å, 4 Y at 3.67 Å
Au ×4 at 0.5000 0.5000 0.1666; neighbours 5 Au at 2.98 Å, 5 Y at 2.98 Å
Volume 60.2 Å³ per formula unit, formation energy -2.54 eV per formula unit
Same arrangement of atoms: DyAu2, TmAg2, TiAu2, WGe2

---

SrMg3La11Ga9O34
Space group P1 (No. 1), 58 atoms in the conventional cell
Cell: a = 5.496 Å, b = 5.517 Å, c = 26.827 Å, α = 89.54 °, β = 89.94 °, γ = 60.34 °
Sr ×1 at 0.9583 0.5147 0.8708; neighbours 9 O at 2.40–3.26 Å
La ×1 at 0.6302 0.2313 0.9640; neighbours 9 O at 2.35–3.26 Å
La ×1 at 0.6878 0.1356 0.7045; neighbours 11 O at 2.38–3.15 Å
La ×1 at 0.3335 0.7904 0.7859; neighbours 9 O at 2.34–3.21 Å
La ×1 at 0.3497 0.8173 0.5411; neighbours 12 O at 2.41–3.13 Å
La ×1 at 0.0087 0.4892 0.6237; neighbours 12 O at 2.39–3.15 Å
La ×1 at 0.0064 0.4943 0.3763; neighbours 12 O at 2.43–3.11 Å
La ×1 at 0.6750 0.1613 0.4582; neighbours 12 O at 2.41–3.12 Å
La ×1 at 0.6636 0.1713 0.2106; neighbours 12 O at 2.41–3.08 Å
La ×1 at 0.3421 0.8316 0.2942; neighbours 12 O at 2.41–3.09 Å
La ×1 at 0.3207 0.8621 0.0488; neighbours 11 O at 2.33–3.18 Å
La ×1 at 0.0075 0.5042 0.1298; neighbours 12 O at 2.40–3.21 Å
Mg ×1 at 0.0214 0.5219 0.0047; neighbours 5 O at 1.90–2.17 Å
Mg ×1 at 0.6637 0.1450 0.8375; neighbours 5 O at 1.93–2.22 Å
Mg ×1 at 0.9799 0.4818 0.7461; neighbours 5 O at 1.90–2.09 Å
Ga ×1 at 0.2584 0.8892 0.9109; neighbours 5 O at 1.85–2.08 Å
Ga ×1 at 0.3384 0.8280 0.4172; neighbours 6 O at 1.96–1.99 Å
Ga ×1 at 0.0140 0.4868 0.4996; neighbours 6 O at 1.95–1.98 Å
Ga ×1 at 0.3485 0.8107 0.6656; neighbours 6 O at 1.90–2.01 Å
Ga ×1 at 0.6758 0.1609 0.3344; neighbours 6 O at 1.95–1.98 Å
Ga ×1 at 0.6755 0.1542 0.5818; neighbours 6 O at 1.95–1.99 Å
Ga ×1 at 0.3385 0.8366 0.1698; neighbours 6 O at 1.95–2.03 Å
Ga ×1 at 1.0000 0.5028 0.2523; neighbours 6 O at 1.94–2.00 Å
Ga ×1 at 0.6598 0.1869 0.0846; neighbours 6 O at 1.90–2.07 Å
O ×1 at 0.2618 0.6988 0.9726; neighbours 1 Ga at 1.95 Å, 1 Mg at 2.17 Å, 3 La at 2.33–3.26 Å
O ×1 at 0.4909 0.5366 0.8811; neighbours 1 Ga at 1.90 Å, 1 Mg at 2.22 Å, 2 Sr at 2.53–3.00 Å, 2 La at 2.65–2.82 Å
O ×1 at 0.7342 0.3489 0.7843; neighbours 2 Mg at 1.96–2.09 Å, 3 La at 2.34–3.21 Å, 1 Sr at 2.98 Å
O ×1 at 0.1850 0.2183 0.9515; neighbours 1 Ga at 1.99 Å, 1 Mg at 2.05 Å, 3 La at 2.51–3.11 Å, 1 Sr at 2.62 Å
O ×1 at 0.1685 0.1118 0.7148; neighbours 1 Mg at 1.97 Å, 1 Ga at 1.97 Å, 4 La at 2.44–3.03 Å
O ×1 at 0.3517 0.0686 0.8510; neighbours 1 Mg at 1.99 Å, 1 Ga at 2.08 Å, 1 La at 2.37 Å, 2 Sr at 2.40–3.26 Å
O ×1 at 0.9928 0.9482 0.6290; neighbours 2 Ga at 1.97–1.99 Å, 4 La at 2.50–3.03 Å
O ×1 at 0.8970 0.9741 0.8952; neighbours 1 Ga at 1.85 Å, 1 Mg at 1.93 Å, 1 La at 2.35 Å, 2 Sr at 2.48–3.22 Å
O ×1 at 0.4356 0.0544 0.6214; neighbours 2 Ga at 1.97–2.01 Å, 4 La at 2.39–3.15 Å
O ×1 at 0.9019 0.7834 0.7934; neighbours 2 Mg at 1.97–2.13 Å, 3 La at 2.40–3.11 Å, 1 Sr at 2.47 Å
O ×1 at 0.8050 0.8043 0.5445; neighbours 2 Ga at 1.97 Å, 4 La at 2.47–3.03 Å
O ×1 at 0.2565 0.5654 0.7071; neighbours 1 Ga at 2.00 Å, 1 Mg at 2.07 Å, 4 La at 2.38–3.15 Å
O ×1 at 0.6689 0.6090 0.4599; neighbours 2 Ga at 1.97 Å, 4 La at 2.45–3.06 Å
O ×1 at 0.6972 0.6906 0.6980; neighbours 1 Ga at 1.90 Å, 1 Mg at 1.90 Å, 4 La at 2.44–3.09 Å
O ×1 at 0.1095 0.7241 0.4583; neighbours 2 Ga at 1.96 Å, 4 La at 2.41–3.12 Å
O ×1 at 0.5491 0.5002 0.6185; neighbours 2 Ga at 1.95–1.98 Å, 4 La at 2.50–3.00 Å
O ×1 at 0.4502 0.4893 0.3767; neighbours 2 Ga at 1.98 Å, 4 La at 2.43–3.07 Å
O ×1 at 0.9139 0.2511 0.5406; neighbours 2 Ga at 1.97 Å, 4 La at 2.41–3.13 Å
O ×1 at 0.3459 0.2738 0.2909; neighbours 2 Ga at 1.97 Å, 4 La at 2.45–3.07 Å
O ×1 at 0.3629 0.3653 0.5360; neighbours 2 Ga at 1.95 Å, 4 La at 2.46–3.06 Å
O ×1 at 0.7857 0.3904 0.2949; neighbours 2 Ga at 1.94 Å, 4 La at 2.45–3.09 Å
O ×1 at 0.2276 0.1679 0.4554; neighbours 2 Ga at 1.96 Å, 4 La at 2.44–3.06 Å
O ×1 at 0.1005 0.1759 0.2086; neighbours 2 Ga at 1.98–2.00 Å, 4 La at 2.41–3.08 Å
O ×1 at 0.5646 0.9305 0.3741; neighbours 2 Ga at 1.97 Å, 4 La at 2.43–3.11 Å
O ×1 at 0.0129 0.9522 0.1218; neighbours 2 Ga at 1.98–2.03 Å, 4 La at 2.47–3.04 Å
O ×1 at 0.0075 0.0510 0.3755; neighbours 2 Ga at 1.95 Å, 4 La at 2.44–3.07 Å
O ×1 at 0.4738 0.0469 0.1310; neighbours 2 Ga at 1.95–1.99 Å, 4 La at 2.56–2.98 Å
O ×1 at 0.9045 0.8311 0.2931; neighbours 2 Ga at 1.96 Å, 4 La at 2.41–3.09 Å
O ×1 at 0.7370 0.8848 0.0321; neighbours 1 Mg at 1.98 Å, 1 Ga at 2.07 Å, 4 La at 2.39–3.21 Å
O ×1 at 0.2088 0.6164 0.2072; neighbours 2 Ga at 1.96 Å, 4 La at 2.49–3.05 Å
O ×1 at 0.6512 0.7340 0.2153; neighbours 2 Ga at 1.95 Å, 4 La at 2.45–3.07 Å
O ×1 at 0.5728 0.5009 0.1307; neighbours 2 Ga at 1.96–1.99 Å, 4 La at 2.40–3.10 Å
O ×1 at 0.8355 0.3287 0.0383; neighbours 1 Ga at 1.95 Å, 1 Mg at 2.01 Å, 4 La at 2.48–2.97 Å
O ×1 at 0.2988 0.4064 0.0556; neighbours 1 Ga at 1.90 Å, 1 Mg at 1.90 Å, 4 La at 2.44–2.95 Å
Volume 706.8 Å³ per formula unit, formation energy -179.71 eV per formula unit